## Crystal structure (calculated, machine-learned potential, ±1.2 kcal/mol per atom)

### Rb4LiH3S4O16
Space group P2_1 (No. 4), 112 atoms in the conventional cell
Cell: a = 7.393 Å, b = 29.499 Å, c = 7.679 Å, β = 91.05 °
Rb ×2 at 0.9628 0.5422 0.6903; neighbours 9 O at 2.86–3.43 Å
Rb ×2 at 0.0253 0.3043 0.5531; neighbours 9 O at 2.83–3.21 Å
Rb ×2 at 0.4237 0.1917 0.6687; neighbours 10 O at 2.83–3.57 Å
Rb ×2 at 0.8476 0.4290 0.0867; neighbours 9 O at 2.87–3.45 Å
Rb ×2 at 0.3315 0.3053 0.0734; neighbours 8 O at 2.87–3.23 Å
Rb ×2 at 0.5573 0.0577 0.0556; neighbours 10 O at 2.85–3.74 Å
Rb ×2 at 0.9160 0.1835 0.9476; neighbours 10 O at 2.82–3.74 Å
Rb ×2 at 0.5396 0.4224 0.5675; neighbours 10 O at 2.75–3.72 Å
Li ×2 at 0.1668 0.4962 0.3125; neighbours 4 O at 1.87–1.98 Å
Li ×2 at 0.6753 0.2358 0.3110; neighbours 4 O at 1.86–1.94 Å
H ×2 at 0.2418 0.6223 0.4815; neighbours 1 O at 0.99 Å
H ×2 at 0.6946 0.3359 0.8431; neighbours 1 O at 1.04 Å
H ×2 at 0.1973 0.3992 0.8061; neighbours 1 O at 1.01 Å
H ×2 at 0.2557 0.1004 0.7199; neighbours 1 O at 0.99 Å
H ×2 at 0.2240 0.1359 0.2762; neighbours 1 O at 0.99 Å
H ×2 at 0.4699 0.4970 0.2947; neighbours 1 O at 1.00 Å
S ×2 at 0.9593 0.1728 0.4737; neighbours 4 O at 1.44–1.58 Å
S ×2 at 0.8414 0.2996 0.0474; neighbours 4 O at 1.44–1.56 Å
S ×2 at 0.0357 0.4292 0.5936; neighbours 4 O at 1.44–1.57 Å
S ×2 at 0.9350 0.5636 0.1372; neighbours 4 O at 1.45–1.57 Å
S ×2 at 0.4101 0.1741 0.1246; neighbours 4 O at 1.45–1.58 Å
S ×2 at 0.3540 0.4454 0.0469; neighbours 4 O at 1.46–1.49 Å
S ×2 at 0.5188 0.0556 0.5207; neighbours 4 O at 1.44–1.58 Å
S ×2 at 0.5267 0.3021 0.5803; neighbours 4 O at 1.46–1.50 Å
O ×2 at 0.8834 0.1956 0.3222; neighbours 1 S at 1.45 Å, 1 Li at 1.94 Å, 1 Rb at 2.91 Å
O ×2 at 0.7977 0.1508 0.5753; neighbours 1 H at 0.99 Å, 1 S at 1.58 Å, 2 Rb at 3.11 Å
O ×2 at 0.0752 0.1351 0.4256; neighbours 1 S at 1.46 Å, 2 Rb at 2.89–3.57 Å
O ×2 at 0.0405 0.2032 0.5994; neighbours 1 S at 1.44 Å, 3 Rb at 2.89–3.01 Å
O ×2 at 0.7083 0.2650 0.0935; neighbours 1 S at 1.47 Å, 1 Li at 1.90 Å, 2 Rb at 3.03–3.08 Å
O ×2 at 0.7302 0.3404 0.9736; neighbours 1 H at 1.04 Å, 1 S at 1.56 Å, 2 Rb at 2.88–3.23 Å
O ×2 at 0.9388 0.3177 0.1965; neighbours 1 S at 1.44 Å, 3 Rb at 2.83–3.45 Å
O ×2 at 0.9586 0.2836 0.9108; neighbours 1 S at 1.45 Å, 3 Rb at 2.86–3.07 Å
O ×2 at 0.9151 0.4459 0.7258; neighbours 1 S at 1.45 Å, 3 Rb at 2.87–3.09 Å
O ×2 at 0.1566 0.4649 0.5318; neighbours 1 S at 1.47 Å, 1 Li at 1.92 Å, 2 Rb at 2.97–3.10 Å
O ×2 at 0.1605 0.3924 0.6820; neighbours 1 H at 1.01 Å, 1 S at 1.57 Å, 2 Rb at 2.95–3.08 Å
O ×2 at 0.9456 0.4056 0.4524; neighbours 1 S at 1.44 Å, 3 Rb at 2.97–3.18 Å
O ×2 at 0.0799 0.5804 0.0310; neighbours 1 S at 1.45 Å, 3 Rb at 2.85–3.04 Å
O ×2 at 0.8069 0.5352 0.0423; neighbours 1 S at 1.45 Å, 3 Rb at 2.86–3.16 Å
O ×2 at 0.8346 0.6081 0.1911; neighbours 1 H at 0.99 Å, 1 S at 1.57 Å, 3 Rb at 3.09–3.74 Å
O ×2 at 0.9940 0.5425 0.3003; neighbours 1 S at 1.46 Å, 1 Li at 1.87 Å, 1 Rb at 3.01 Å
O ×2 at 0.4728 0.1951 0.2857; neighbours 1 S at 1.45 Å, 1 Li at 1.93 Å, 1 Rb at 2.97 Å
O ×2 at 0.5529 0.1568 0.0162; neighbours 1 S at 1.45 Å, 3 Rb at 2.86–3.00 Å
O ×2 at 0.2816 0.2022 0.0299; neighbours 1 S at 1.45 Å, 3 Rb at 2.82–3.08 Å
O ×2 at 0.3096 0.1295 0.1810; neighbours 1 H at 0.99 Å, 1 S at 1.58 Å, 3 Rb at 2.97–3.74 Å
O ×2 at 0.2023 0.4771 0.0786; neighbours 1 S at 1.48 Å, 1 Li at 1.91 Å, 2 Rb at 2.98–3.15 Å
O ×2 at 0.2780 0.4003 0.0061; neighbours 1 S at 1.48 Å, 2 Rb at 2.87–3.36 Å
O ×2 at 0.4633 0.4614 0.9025; neighbours 1 S at 1.46 Å, 3 Rb at 2.86–3.29 Å
O ×2 at 0.4685 0.4441 0.2090; neighbours 1 S at 1.49 Å, 2 Rb at 2.87–3.00 Å
O ×2 at 0.6401 0.2634 0.5254; neighbours 1 S at 1.48 Å, 1 Li at 1.86 Å, 2 Rb at 2.88–3.10 Å
O ×2 at 0.5933 0.0262 0.6789; neighbours 1 H at 1.00 Å, 1 S at 1.58 Å, 1 Li at 1.98 Å, 2 Rb at 3.05–3.72 Å
O ×2 at 0.4032 0.0263 0.4183; neighbours 1 S at 1.44 Å, 3 Rb at 2.86–3.17 Å
O ×2 at 0.4287 0.0939 0.5995; neighbours 1 S at 1.45 Å, 1 Rb at 2.93 Å
O ×2 at 0.6807 0.0704 0.4323; neighbours 1 S at 1.45 Å, 2 Rb at 2.94–3.04 Å
O ×2 at 0.3984 0.2866 0.7114; neighbours 1 S at 1.47 Å, 3 Rb at 2.83–3.04 Å
O ×2 at 0.6513 0.3366 0.6600; neighbours 1 S at 1.50 Å, 2 Rb at 2.75–3.05 Å
O ×2 at 0.4320 0.3225 0.4311; neighbours 1 S at 1.46 Å, 3 Rb at 2.88–3.22 Å
Volume 418.6 Å³ per formula unit, formation energy -1194 kcal/mol